Crystal structures of Nd8AlSi3N3O15 (calculated, from a machine-learned potential, ±5 kcal/mol)

a) P1, 444.6 Å³ per formula unit, relative energy 3.4 kcal/mol; a = 8.599 Å, b = 10.685 Å, c = 10.782 Å, α = 64.3 °, β = 85.8 °, γ = 86.0 °
   Nd: 5 to 8 O at 2.15–3.33 Å, 0 to 3 N at 2.33–3.33 Å
   Al: 1 to 4 O at 1.77–2.04 Å, 1 N at 1.82–1.96 Å
   Si: 2 to 3 O at 1.61–1.75 Å, 1 to 2 N at 1.69–1.80 Å
   N: 1 to 2 Si at 1.69–1.80 Å, 0 to 1 Al at 1.82–1.96 Å, 2 to 4 Nd at 2.33–3.33 Å, 0 to 1 O at 1.53 Å
   O: 0 to 1 Al at 1.77–2.04 Å, 2 to 5 Nd at 2.15–3.33 Å, 0 to 1 Si at 1.61–1.75 Å, 0 to 1 N at 1.53 Å, 0 to 1 O at 1.47–1.50 Å
b) P1, 442.4 Å³ per formula unit, relative energy 0.0 kcal/mol; a = 8.712 Å, b = 10.556 Å, c = 10.746 Å, α = 64.5 °, β = 84.6 °, γ = 83.3 °
   Nd: 4 to 9 O at 2.18–3.34 Å, 0 to 3 N at 2.32–3.35 Å, 0 to 1 Si at 2.95 Å
   Al: 2 to 3 O at 1.74–1.98 Å, 1 N at 1.83–1.89 Å
   Si: 2 to 3 O at 1.61–1.74 Å, 1 to 2 N at 1.68–1.79 Å, 0 to 1 Nd at 2.95 Å
   N: 1 to 2 Si at 1.68–1.79 Å, 0 to 1 Al at 1.83–1.89 Å, 3 to 4 Nd at 2.32–3.35 Å, 0 to 1 O at 1.52 Å
   O: 0 to 1 Al at 1.74–1.98 Å, 2 to 4 Nd at 2.18–3.34 Å, 0 to 1 Si at 1.61–1.74 Å, 0 to 1 N at 1.52 Å, 0 to 1 O at 1.49 Å


Crystal structures of NdAg2 (±0.5 kcal/mol)

a) Imma, 67.6 Å³ per formula unit, energy above the lowest 0.0 kcal/mol; a = 4.767 Å, b = 6.966 Å, c = 8.140 Å
   Nd (0.500, 0.750, 0.466): 12 Ag at 3.17–3.34 Å, 6 Nd at 3.53–4.77 Å
   Ag (0.000, 0.039, 0.334): 4 Ag at 2.75–2.93 Å, 6 Nd at 3.17–3.34 Å

b) P6/mmm, 67.0 Å³ per formula unit, energy above the lowest 0.5 kcal/mol; a = 4.798 Å, c = 3.362 Å
   Nd (0.000, 0.000, 0.000): 12 Ag at 3.24 Å, 8 Nd at 3.36–4.80 Å
   Ag (0.333, 0.667, 0.500): 5 Ag at 2.77–3.36 Å, 6 Nd at 3.24 Å